## Relaxed crystal structures (calculated, from a machine-learned potential, ±0.03 eV per atom)

### MnP2O7
Space group P2_1/c (No. 14), 40 atoms in the conventional cell
Cell: a = 4.782 Å, b = 6.445 Å, c = 14.890 Å, β = 90.43 °
Mn ×4 at 0.7511 0.5802 0.1349; neighbours 6 O at 1.84–1.90 Å
P ×4 at 0.7560 0.8025 0.4271; neighbours 4 O at 1.51–1.58 Å
P ×4 at 0.7622 0.3954 0.3337; neighbours 4 O at 1.51–1.59 Å
O ×4 at 0.5659 0.2424 0.3764; neighbours 1 P at 1.51 Å, 1 Mn at 1.85 Å
O ×4 at 0.5522 0.3498 0.0861; neighbours 1 P at 1.52 Å, 1 Mn at 1.90 Å
O ×4 at 0.6422 0.5027 0.2517; neighbours 1 P at 1.51 Å, 1 Mn at 1.89 Å
O ×4 at 0.8012 0.5631 0.4108; neighbours 2 P at 1.58 Å
O ×4 at 0.8620 0.6706 0.0222; neighbours 1 P at 1.51 Å, 1 Mn at 1.86 Å
O ×4 at 0.9515 0.8034 0.1842; neighbours 1 P at 1.52 Å, 1 Mn at 1.88 Å
O ×4 at 0.9361 0.9137 0.3586; neighbours 1 P at 1.52 Å, 1 Mn at 1.84 Å
Volume 114.7 Å³ per formula unit, formation energy −22.34 eV per formula unit

---

### MnP4O11
Space group P2_1/c (No. 14), 64 atoms in the conventional cell
Cell: a = 5.433 Å, b = 22.357 Å, c = 7.495 Å, β = 109.43 °
Mn ×4 at 0.0026 0.6129 0.3727; neighbours 6 O at 2.12–2.20 Å
P ×4 at 0.4031 0.5327 0.2076; neighbours 4 O at 1.46–1.63 Å
P ×4 at 0.6917 0.4277 0.1801; neighbours 4 O at 1.45–1.57 Å
P ×4 at 0.3352 0.3212 0.0520; neighbours 4 O at 1.46–1.57 Å
P ×4 at 0.4004 0.1965 0.9609; neighbours 4 O at 1.46–1.62 Å
O ×4 at 0.2266 0.5416 0.3159; neighbours 1 P at 1.46 Å, 1 Mn at 2.13 Å
O ×4 at 0.6570 0.5625 0.2490; neighbours 1 P at 1.47 Å, 1 Mn at 2.12 Å
O ×4 at 0.7644 0.4548 0.0131; neighbours 2 P at 1.55–1.63 Å
O ×4 at 0.4461 0.4611 0.1948; neighbours 2 P at 1.56–1.62 Å
O ×4 at 0.9202 0.4251 0.3495; neighbours 1 P at 1.45 Å, 1 Mn at 2.16 Å
O ×4 at 0.5792 0.3637 0.1122; neighbours 2 P at 1.57 Å
O ×4 at 0.1038 0.3445 0.9072; neighbours 1 P at 1.46 Å, 1 Mn at 2.20 Å
O ×4 at 0.4715 0.2667 0.9940; neighbours 2 P at 1.56–1.62 Å
O ×4 at 0.2713 0.3045 0.2326; neighbours 2 P at 1.55–1.62 Å
O ×4 at 0.1925 0.1841 0.0403; neighbours 1 P at 1.47 Å, 1 Mn at 2.13 Å
O ×4 at 0.6460 0.1631 0.0138; neighbours 1 P at 1.46 Å, 1 Mn at 2.13 Å
Volume 214.7 Å³ per formula unit, formation energy −38.20 eV per formula unit

---

### MnP2O7
Space group P2_1/c (No. 14), 40 atoms in the conventional cell
Cell: a = 6.980 Å, b = 7.798 Å, c = 9.112 Å, β = 110.58 °
Mn ×4 at 0.2741 0.9967 0.7452; neighbours 6 O at 1.85–1.89 Å
P ×4 at 0.3223 0.3021 0.5490; neighbours 4 O at 1.51–1.58 Å
P ×4 at 0.0850 0.7634 0.4469; neighbours 4 O at 1.50–1.58 Å
O ×4 at 0.0993 0.3489 0.5437; neighbours 2 P at 1.58 Å
O ×4 at 0.2197 0.8086 0.6126; neighbours 1 P at 1.51 Å, 1 Mn at 1.85 Å
O ×4 at 0.3597 0.1163 0.6022; neighbours 1 P at 1.52 Å, 1 Mn at 1.86 Å
O ×4 at 0.5470 0.9318 0.8369; neighbours 1 P at 1.51 Å, 1 Mn at 1.86 Å
O ×4 at 0.6734 0.8138 0.1161; neighbours 1 P at 1.52 Å, 1 Mn at 1.89 Å
O ×4 at 0.7934 0.1431 0.1145; neighbours 1 P at 1.50 Å, 1 Mn at 1.86 Å
O ×4 at 0.9969 0.9206 0.3465; neighbours 1 P at 1.52 Å, 1 Mn at 1.89 Å
Volume 116.1 Å³ per formula unit, formation energy −22.28 eV per formula unit

---

### MnPO4
Space group C2/c (No. 15), 48 atoms in the conventional cell
Cell: a = 9.321 Å, b = 7.538 Å, c = 9.901 Å, β = 113.95 °
Mn ×8 at 0.7739 0.0609 0.0720; neighbours 5 O at 1.82–2.09 Å
P ×8 at 0.9238 0.2239 0.4247; neighbours 4 O at 1.49–1.59 Å
O ×8 at 0.8899 0.1309 0.5451; neighbours 1 P at 1.52 Å, 1 Mn at 1.89 Å
O ×8 at 0.1094 0.2377 0.4803; neighbours 1 P at 1.59 Å, 2 Mn at 1.92–2.09 Å
O ×8 at 0.8729 0.5825 0.9069; neighbours 1 P at 1.52 Å, 1 Mn at 1.82 Å
O ×8 at 0.8584 0.1255 0.2816; neighbours 1 P at 1.49 Å, 1 Mn at 1.96 Å
Volume 79.5 Å³ per formula unit, formation energy −13.76 eV per formula unit

---

### Mn3P4O14
Space group P1 (No. 1), 21 atoms in the conventional cell
Cell: a = 5.732 Å, b = 6.640 Å, c = 7.476 Å, α = 79.21 °, β = 75.52 °, γ = 73.22 °
Mn ×1 at 0.9692 0.0178 0.9874; neighbours 5 O at 1.88–2.38 Å
Mn ×1 at 0.7595 0.5133 0.6685; neighbours 5 O at 2.01–2.14 Å
Mn ×1 at 0.2334 0.4793 0.3343; neighbours 5 O at 1.85–2.03 Å
P ×1 at 0.3669 0.3020 0.9343; neighbours 4 O at 1.51–1.59 Å
P ×1 at 0.6269 0.6961 0.0744; neighbours 4 O at 1.48–1.60 Å
P ×1 at 0.8011 0.2934 0.3154; neighbours 4 O at 1.50–1.59 Å
P ×1 at 0.2183 0.7084 0.6707; neighbours 4 O at 1.48–1.60 Å
O ×1 at 0.9576 0.3469 0.4339; neighbours 1 P at 1.55 Å, 2 Mn at 1.95–2.14 Å
O ×1 at 0.0822 0.6289 0.5520; neighbours 1 P at 1.56 Å, 2 Mn at 1.95–2.13 Å
O ×1 at 0.5433 0.3091 0.4300; neighbours 1 P at 1.50 Å, 1 Mn at 2.03 Å
O ×1 at 0.4710 0.7156 0.5618; neighbours 1 P at 1.48 Å, 1 Mn at 2.04 Å
O ×1 at 0.2349 0.1538 0.8929; neighbours 1 P at 1.52 Å, 1 Mn at 1.91 Å
O ×1 at 0.7404 0.8585 0.1152; neighbours 1 P at 1.52 Å, 1 Mn at 1.88 Å
O ×1 at 0.2340 0.5319 0.8492; neighbours 2 P at 1.59–1.60 Å
O ×1 at 0.7986 0.4710 0.1405; neighbours 2 P at 1.59 Å
O ×1 at 0.0535 0.9029 0.7565; neighbours 1 P at 1.51 Å, 1 Mn at 1.91 Å
O ×1 at 0.9328 0.0929 0.2283; neighbours 1 P at 1.50 Å, 1 Mn at 1.90 Å
O ×1 at 0.6440 0.6989 0.8733; neighbours 1 P at 1.48 Å, 1 Mn at 2.01 Å
O ×1 at 0.3238 0.3156 0.1403; neighbours 1 P at 1.51 Å, 1 Mn at 1.85 Å
O ×1 at 0.3641 0.7076 0.1912; neighbours 1 P at 1.53 Å, 1 Mn at 1.91 Å
O ×1 at 0.6445 0.2560 0.8499; neighbours 1 P at 1.52 Å, 2 Mn at 2.13–2.38 Å
Volume 261.7 Å³ per formula unit, formation energy −49.16 eV per formula unit

---

### MnPO4
Space group P1 (No. 1), 96 atoms in the conventional cell
Cell: a = 9.025 Å, b = 9.178 Å, c = 16.339 Å, α = 94.36 °, β = 103.84 °, γ = 112.51 °
Mn: neighbours 4 to 6 O at 1.82–2.40 Å
P: neighbours 4 O at 1.48–1.60 Å
O: neighbours 1 P at 1.48–1.60 Å, 1 to 2 Mn at 1.82–2.40 Å
Volume 74.5 Å³ per formula unit, formation energy −13.45 eV per formula unit